## Reactions of solids, 0 K (calculated)

Cs2Se + 2 AgI -> 2 CsI + Ag2Se   -2.48 ± 0.2 eV
2 GaF3 + Y2Te3 -> Ga2Te3 + 2 YF3   -6.05 ± 0.4 eV
2 Lu2S3 + 3 ZrF4 -> 4 LuF3 + 3 ZrS2   -2.42 ± 0.6 eV

* * *

4 AlCl3 + 3 HfF4 ⟶ 4 AlF3 + 3 HfCl4   -4.18 ± 0.2 eV
Al2Te3 + 2 NdI3 ⟶ 2 AlI3 + Nd2Te3   0.24 ± 0.4 eV
3 MgF2 + 2 ScBr3 ⟶ 3 MgBr2 + 2 ScF3   -0.39 ± 0.12 eV
3 NaCl + YI3 ⟶ 3 NaI + YCl3   -0.19 ± 0.07 eV
2 MgSe + ZrS2 ⟶ 2 MgS + ZrSe2   -0.23 ± 0.2 eV
Cd3N2 + Nd2Te3 ⟶ 3 CdTe + 2 NdN   -3.26 ± 0.3 eV
2 Na3N + 3 MgSe ⟶ 3 Na2Se + Mg3N2   -8.45 ± 0.5 eV
3 CdO + Ga2Se3 ⟶ 3 CdSe + Ga2O3   -4.21 ± 0.3 eV

* * *

3 LiI + LaBr3 = 3 LiBr + LaI3   -0.06 ± 0.07 eV
3 CaBr2 + Sc2O3 = 3 CaO + 2 ScBr3   6.32 ± 0.2 eV
2 AgF + CaCl2 = 2 AgCl + CaF2   -2.89 ± 0.05 eV
3 CdCl2 + 2 LaI3 = 3 CdI2 + 2 LaCl3   -2.47 ± 0.12 eV
2 CaI2 + HfCl4 = 2 CaCl2 + HfI4   -0.21 ± 0.08 eV
2 CdS + HfI4 = 2 CdI2 + HfS2   -1.25 ± 0.2 eV
4 AgF + HfTe2 = 2 Ag2Te + HfF4   -9.37 ± 0.3 eV
2 Na3N + 3 CaBr2 = 6 NaBr + Ca3N2   -7.04 ± 0.6 eV
2 Y2Se3 + 3 HfS2 = 2 Y2S3 + 3 HfSe2   -0.21 ± 0.6 eV
Li2O + CaTe = Li2Te + CaO   -0.17 ± 0.15 eV

* * *

2 BaO + ZrCl4 ⟶ 2 BaCl2 + ZrO2   -736 ± 14 kJ/mol
2 MgSe + HfBr4 ⟶ 2 MgBr2 + HfSe2   -172 ± 30 kJ/mol
3 K2Te + 2 YI3 ⟶ 6 KI + Y2Te3   -492 ± 50 kJ/mol
Ag2O + CaS ⟶ Ag2S + CaO   -155 ± 11 kJ/mol